## Crystal structure (computed, ±0.03 eV/atom)

Na4In2Zr2Si3S3O24
Space group P1 (No. 1), 114 atoms in the conventional cell
Cell: a = 8.889 Å, b = 8.896 Å, c = 22.890 Å, α = 89.65 °, β = 89.52 °, γ = 60.20 °
Na: neighbours 6 to 8 O at 2.27–3.03 Å
Zr: neighbours 6 O at 1.91–2.36 Å
In: neighbours 6 O at 2.00–2.44 Å
Si: neighbours 4 O at 1.58–1.67 Å
S: neighbours 4 O at 1.44–1.49 Å
O: neighbours 0 to 1 Si at 1.58–1.67 Å, 0 to 1 In at 2.00–2.44 Å, 0 to 3 Na at 2.27–3.03 Å, 0 to 1 S at 1.44–1.49 Å, 0 to 1 Zr at 1.91–2.36 Å
Volume 523.5 Å³ per formula unit, formation energy -2.450 eV/atom